# Relaxed crystal structure (calculated, from a machine-learned potential, ±0.05 eV per atom)

Li2H26B12O7
Space group Cmcm (No. 63), 188 atoms in the conventional cell
Cell: a = 12.275 Å, b = 8.925 Å, c = 14.121 Å
Li ×8 at 0.8617 0.4721 0.7500; neighbours 4 O at 1.91–2.00 Å
B ×8 at 0.5000 0.3117 0.4889; neighbours 1 H at 1.20 Å, 5 B at 1.77 Å
B ×8 at 0.5000 0.4001 0.6016; neighbours 1 H at 1.19 Å, 5 B at 1.77 Å
B ×16 at 0.4276 0.5717 0.5914; neighbours 1 H at 1.19 Å, 5 B at 1.78 Å
B ×16 at 0.6168 0.4108 0.5278; neighbours 1 H at 1.20 Å, 5 B at 1.77 Å
H ×8 at 0.5000 0.7872 0.6960; neighbours 1 O at 0.97 Å
H ×16 at 0.3142 0.3420 0.6959; neighbours 1 O at 0.96 Å
H ×16 at 0.6040 0.1237 0.9145; neighbours 1 O at 0.96 Å
H ×16 at 0.2211 0.5718 0.8974; neighbours 1 O at 0.97 Å
H ×8 at 0.5000 0.1778 0.4804; neighbours 1 B at 1.20 Å
H ×8 at 0.5000 0.3284 0.6728; neighbours 1 B at 1.19 Å
H ×16 at 0.3763 0.6220 0.6558; neighbours 1 B at 1.19 Å
H ×16 at 0.7001 0.3485 0.5469; neighbours 1 B at 1.20 Å
O ×4 at 0.5000 0.8542 0.7500; neighbours 2 H at 0.97 Å, 2 Li at 2.00 Å
O ×8 at 0.2672 0.3523 0.7500; neighbours 2 H at 0.96 Å, 1 Li at 1.91 Å
O ×16 at 0.1479 0.5624 0.8733; neighbours 2 H at 0.96 Å, 1 Li at 1.92 Å
Volume 386.8 Å³ per formula unit, formation energy −32.56 eV per formula unit

---

# Relaxed crystal structures (±0.05 eV/atom)

LiH2BO4
Space group P2_1/c (No. 14), 32 atoms in the conventional cell
Cell: a = 6.979 Å, b = 7.777 Å, c = 5.002 Å, β = 98.31 °
Li ×4 at 0.4008 0.1744 0.4392
B ×4 at 0.3009 0.9666 0.9741
H ×4 at 0.1579 0.7809 0.7458
H ×4 at 0.1062 0.1332 0.0855
O ×4 at 0.4478 0.8761 0.1758
O ×4 at 0.3967 0.0002 0.7310
O ×4 at 0.1448 0.8478 0.9062
O ×4 at 0.2461 0.1263 0.0897
Volume 67.2 Å³ per formula unit, formation energy −1.695 eV/atom

LiH3B2O5
Space group Pna2_1 (No. 33), 88 atoms in the conventional cell
Cell: a = 9.695 Å, b = 9.592 Å, c = 8.230 Å
Li ×4 at 0.2970 0.5774 0.5107
Li ×4 at 0.7008 0.5789 0.4733
B ×4 at 0.4876 0.4989 0.2423
B ×4 at 0.6504 0.2857 0.7217
B ×4 at 0.3511 0.2831 0.2635
B ×4 at 0.4998 0.3557 0.4930
H ×4 at 0.8069 0.1503 0.7077
H ×4 at 0.1943 0.1485 0.2774
H ×4 at 0.5432 0.9765 0.4627
H ×4 at 0.3697 0.0078 0.6813
H ×4 at 0.6281 0.1083 0.4627
H ×4 at 0.3745 0.1072 0.5284
O ×4 at 0.8663 0.4902 0.5630
O ×4 at 0.1302 0.4878 0.4212
O ×4 at 0.7502 0.2007 0.7890
O ×4 at 0.2527 0.1966 0.1961
O ×4 at 0.6030 0.2637 0.5688
O ×4 at 0.3958 0.2639 0.4182
O ×4 at 0.4278 0.4415 0.6145
O ×4 at 0.5721 0.4407 0.3711
O ×4 at 0.6031 0.3923 0.8145
O ×4 at 0.3991 0.3885 0.1694
Volume 95.7 Å³ per formula unit, formation energy −2.079 eV/atom

Li3V2H2BP4O17
Space group P2_1/c (No. 14), 116 atoms in the conventional cell
Cell: a = 9.323 Å, b = 8.183 Å, c = 17.634 Å, β = 119.42 °
Li ×4 at 0.8511 0.1535 0.9843
Li ×4 at 0.6547 0.8645 0.9385
Li ×4 at 0.6544 0.0995 0.2615
V ×4 at 0.2888 0.0214 0.2069
V ×4 at 0.2458 0.9849 0.4980
B ×4 at 0.8241 0.7963 0.2157
P ×4 at 0.9343 0.8468 0.1010
P ×4 at 0.4967 0.7844 0.1412
P ×4 at 0.1331 0.3593 0.1212
P ×4 at 0.3852 0.8291 0.3819
H ×4 at 0.2958 0.6029 0.4209
H ×4 at 0.1169 0.0569 0.2833
O ×4 at 0.1080 0.1782 0.4377
O ×4 at 0.8111 0.9746 0.0415
O ×4 at 0.1083 0.8897 0.1165
O ×4 at 0.9455 0.8491 0.1924
O ×4 at 0.3623 0.7692 0.5522
O ×4 at 0.4775 0.1571 0.2894
O ×4 at 0.4486 0.9511 0.1630
O ×4 at 0.6593 0.8042 0.1390
O ×4 at 0.0500 0.8359 0.4394
O ×4 at 0.2074 0.9974 0.5981
O ×4 at 0.2221 0.2007 0.1226
O ×4 at 0.1717 0.4049 0.2158
O ×4 at 0.2751 0.9437 0.3969
O ×4 at 0.4323 0.1410 0.5566
O ×4 at 0.3486 0.8344 0.2872
O ×4 at 0.3584 0.6435 0.3932
O ×4 at 0.1395 0.1306 0.2474
Volume 292.9 Å³ per formula unit, formation energy −2.497 eV/atom